# Relaxed crystal structures (computed, from a machine-learned potential, ±1.2 kcal/mol per atom)

MnH8N4Cl2
Space group C2/m (No. 12), 30 atoms in the conventional cell
Cell: a = 8.959 Å, b = 7.990 Å, c = 4.262 Å, β = 107.10 °
Mn ×2 at 0.0000 0.0000 0.0000
H ×8 at 0.8400 0.8239 0.4457
H ×8 at 0.9476 0.6852 0.7000
N ×8 at 0.9483 0.8015 0.6015
Cl ×4 at 0.2116 0.5000 0.9762
Volume 145.8 Å³ per formula unit, formation energy -160 kcal/mol

---

MnH12N2Cl4O2
Space group I-42m (No. 121), 42 atoms in the conventional cell
Cell: a = 7.410 Å, c = 8.171 Å
Mn ×2 at 0.0000 0.0000 0.0000
H ×8 at 0.4258 0.4258 0.1635
H ×16 at 0.0857 0.5736 0.3228
N ×4 at 0.5000 0.0000 0.2500
Cl ×8 at 0.2419 0.2419 0.0058
O ×4 at 0.0000 0.0000 0.2656
Volume 224.3 Å³ per formula unit, formation energy -457 kcal/mol

---

MnH8Cl2O4
Space group P2_1/c (No. 14), 60 atoms in the conventional cell
Cell: a = 6.686 Å, b = 10.046 Å, c = 11.703 Å, β = 115.99 °
Mn ×4 at 0.7228 0.2864 0.2323
H ×4 at 0.4867 0.3626 0.3657
H ×4 at 0.3776 0.4441 0.2383
H ×4 at 0.9082 0.3273 0.0551
H ×4 at 0.2413 0.2372 0.2069
H ×4 at 0.7246 0.5229 0.1289
H ×4 at 0.3960 0.4876 0.8880
H ×4 at 0.1006 0.3826 0.4341
H ×4 at 0.9662 0.5109 0.3715
Cl ×4 at 0.4538 0.1863 0.0373
Cl ×4 at 0.8239 0.1023 0.3735
O ×4 at 0.4595 0.3624 0.2764
O ×4 at 0.9539 0.3081 0.1458
O ×4 at 0.9045 0.6935 0.3302
O ×4 at 0.9526 0.4156 0.3788
Volume 176.6 Å³ per formula unit, formation energy -321 kcal/mol

---

MnH8Cl2O4
Space group P2_1/c (No. 14), 60 atoms in the conventional cell
Cell: a = 6.092 Å, b = 9.383 Å, c = 11.723 Å, β = 111.27 °
Mn ×4 at 0.2533 0.6717 0.2661
H ×4 at 0.9996 0.4330 0.1387
H ×4 at 0.8668 0.5649 0.0606
H ×4 at 0.4761 0.4263 0.4054
H ×4 at 0.2105 0.4245 0.3929
H ×4 at 0.5107 0.6431 0.1161
H ×4 at 0.8249 0.6986 0.2977
H ×4 at 0.0237 0.7013 0.4265
H ×4 at 0.5787 0.5151 0.2041
Cl ×4 at 0.1563 0.8686 0.1152
Cl ×4 at 0.5339 0.8105 0.4399
O ×4 at 0.0019 0.5362 0.1309
O ×4 at 0.3245 0.4709 0.3651
O ×4 at 0.9845 0.7333 0.3422
O ×4 at 0.5428 0.6162 0.2012
Volume 156.1 Å³ per formula unit, formation energy -433 kcal/mol